# Mixtures of solids and their lowest-energy products at 0 K (calculated)

7 NiTe + Sb2Te3 -> 3 NiTe2 + 2 Ni2SbTe2   -34 ± 13 kcal/mol
3 Ho2S3 + Ga2S3 -> 2 Ho3GaS6   -10 ± 11 kcal/mol